Relaxed crystal structure (computed, from a machine-learned potential, ±3 kJ/mol per atom)

Li6V3P8O29
Space group P1 (No. 1), 92 atoms in the conventional cell
Cell: a = 9.589 Å, b = 9.614 Å, c = 13.860 Å, α = 89.74 °, β = 89.22 °, γ = 60.10 °
Li: neighbours 4 O at 1.82–2.35 Å
V: neighbours 6 O at 1.77–2.03 Å
P: neighbours 4 O at 1.46–1.61 Å
O: neighbours 1 to 2 P at 1.46–1.61 Å, 0 to 3 Li at 1.82–2.35 Å, 0 to 1 V at 1.77–2.03 Å
Volume 553.8 Å³ per formula unit, formation energy -11244 kJ/mol

Relaxed crystal structures (±0.7 kcal/mol per atom)

### LiVP2O7
Space group P2_1/c (No. 14), 44 atoms in the conventional cell
Cell: a = 7.054 Å, b = 9.776 Å, c = 7.952 Å, β = 112.45 °
Li ×4 at 0.0897 0.2258 0.0954; neighbours 4 O at 2.04–2.35 Å
V ×4 at 0.2256 0.6093 0.2426; neighbours 6 O at 1.93–2.11 Å
P ×4 at 0.4747 0.8537 0.2021; neighbours 4 O at 1.50–1.62 Å
P ×4 at 0.1411 0.9190 0.2998; neighbours 4 O at 1.51–1.58 Å
O ×4 at 0.4795 0.7031 0.2522; neighbours 1 P at 1.52 Å, 1 V at 1.99 Å
O ×4 at 0.3408 0.8838 0.0080; neighbours 1 P at 1.50 Å, 1 V at 1.95 Å
O ×4 at 0.3096 0.4091 0.2362; neighbours 1 P at 1.51 Å, 1 V at 2.05 Å, 1 Li at 2.35 Å
O ×4 at 0.3736 0.9345 0.3254; neighbours 2 P at 1.58–1.62 Å
O ×4 at 0.1247 0.6113 0.9800; neighbours 1 P at 1.51 Å, 1 V at 1.93 Å, 1 Li at 2.12 Å
O ×4 at 0.0592 0.7947 0.1787; neighbours 1 P at 1.52 Å, 1 Li at 2.04 Å, 1 V at 2.11 Å
O ×4 at 0.0342 0.0524 0.2225; neighbours 1 P at 1.51 Å, 1 V at 2.03 Å, 1 Li at 2.09 Å
Volume 126.7 Å³ per formula unit, formation energy -653 kcal/mol

---

### Li4V3P8O29
Space group P1 (No. 1), 88 atoms in the conventional cell
Cell: a = 9.486 Å, b = 9.542 Å, c = 14.199 Å, α = 89.35 °, β = 88.26 °, γ = 60.23 °
Li: neighbours 3 to 5 O at 1.82–2.43 Å
V: neighbours 6 O at 1.71–2.03 Å
P: neighbours 4 O at 1.46–1.63 Å
O: neighbours 1 to 2 P at 1.46–1.63 Å, 0 to 2 Li at 1.82–2.43 Å, 0 to 1 V at 1.71–2.03 Å
Volume 557.5 Å³ per formula unit, formation energy -2457 kcal/mol